Crystal structures (calculated, from a machine-learned potential, ±5 kJ/mol per atom)

LaN3O13
Space group Pbca (No. 61), 136 atoms in the conventional cell
Cell: a = 10.014 Å, b = 16.368 Å, c = 12.342 Å
La ×8 at 0.5378 0.0203 0.8014; neighbours 11 O at 2.45–3.11 Å
N ×8 at 0.6293 0.9298 0.9992; neighbours 3 O at 1.24–1.27 Å
N ×8 at 0.8035 0.1091 0.8005; neighbours 3 O at 1.22–1.29 Å
N ×8 at 0.5958 0.9418 0.5946; neighbours 3 O at 1.20–1.28 Å
O ×8 at 0.6139 0.8862 0.0801; neighbours 1 N at 1.24 Å, 1 La at 2.61 Å
O ×8 at 0.6259 0.0071 0.0102; neighbours 1 N at 1.27 Å, 2 La at 2.73–2.88 Å
O ×8 at 0.6409 0.9007 0.9067; neighbours 1 N at 1.24 Å, 1 La at 2.57 Å
O ×8 at 0.6962 0.1430 0.8226; neighbours 1 N at 1.24 Å, 1 La at 2.57 Å
O ×8 at 0.9104 0.1449 0.7940; neighbours 1 N at 1.22 Å, 1 La at 2.68 Å
O ×8 at 0.8003 0.0314 0.7819; neighbours 1 N at 1.29 Å, 2 La at 2.60–2.65 Å
O ×8 at 0.6257 0.9072 0.5125; neighbours 1 N at 1.20 Å
O ×8 at 0.6014 0.0196 0.6048; neighbours 1 N at 1.28 Å, 1 La at 2.51 Å
O ×8 at 0.5571 0.9029 0.6792; neighbours 1 N at 1.28 Å, 1 La at 2.45 Å
O ×8 at 0.5532 0.2505 0.9916; neighbours 1 O at 1.21 Å
O ×8 at 0.6305 0.3029 0.0198; neighbours 1 O at 1.21 Å
O ×8 at 0.6483 0.3693 0.6729; neighbours 1 O at 1.21 Å, 1 La at 3.11 Å
O ×8 at 0.6638 0.3089 0.7274; neighbours 1 O at 1.21 Å
Volume 252.9 Å³ per formula unit, formation energy -1234 kJ/mol

Mo3P3O16
Space group P1 (No. 1), 44 atoms in the conventional cell
Cell: a = 6.393 Å, b = 7.670 Å, c = 12.525 Å, α = 80.09 °, β = 77.01 °, γ = 81.65 °
Mo ×1 at 0.9662 0.8027 0.8456; neighbours 5 O at 1.67–2.04 Å
Mo ×1 at 0.8017 0.7923 0.4687; neighbours 6 O at 1.68–2.11 Å
Mo ×1 at 0.5861 0.2602 0.8434; neighbours 6 O at 1.65–2.39 Å
Mo ×1 at 0.4050 0.7449 0.1580; neighbours 6 O at 1.66–2.29 Å
Mo ×1 at 0.2083 0.2162 0.5276; neighbours 6 O at 1.67–2.07 Å
Mo ×1 at 0.0300 0.1872 0.1557; neighbours 5 O at 1.66–2.05 Å
P ×1 at 0.0484 0.4857 0.3156; neighbours 4 O at 1.51–1.57 Å
P ×1 at 0.9431 0.5158 0.6846; neighbours 4 O at 1.50–1.57 Å
P ×1 at 0.5590 0.1504 0.1125; neighbours 4 O at 1.52–1.56 Å
P ×1 at 0.3105 0.8480 0.4234; neighbours 4 O at 1.50–1.55 Å
P ×1 at 0.6896 0.1554 0.5787; neighbours 4 O at 1.50–1.57 Å
P ×1 at 0.4435 0.8449 0.8879; neighbours 4 O at 1.52–1.56 Å
O ×1 at 0.4328 0.0405 0.8977; neighbours 1 P at 1.52 Å, 1 Mo at 2.01 Å
O ×1 at 0.8402 0.3937 0.7867; neighbours 1 P at 1.53 Å, 1 Mo at 1.98 Å
O ×1 at 0.8761 0.0252 0.8451; neighbours 2 Mo at 1.72–2.39 Å
O ×1 at 0.8958 0.2389 0.5187; neighbours 1 P at 1.53 Å, 1 Mo at 2.01 Å
O ×1 at 0.6641 0.7657 0.8323; neighbours 1 P at 1.52 Å, 1 Mo at 2.04 Å
O ×1 at 0.7899 0.5962 0.6096; neighbours 1 P at 1.50 Å, 1 Mo at 2.11 Å
O ×1 at 0.0551 0.2918 0.0264; neighbours 1 Mo at 1.66 Å
O ×1 at 0.1706 0.6084 0.2140; neighbours 1 P at 1.57 Å, 1 Mo at 1.89 Å
O ×1 at 0.1280 0.9672 0.1451; neighbours 2 Mo at 1.73–2.29 Å
O ×1 at 0.1136 0.7585 0.4828; neighbours 1 P at 1.50 Å, 1 Mo at 2.02 Å
O ×1 at 0.3347 0.2228 0.1681; neighbours 1 P at 1.52 Å, 1 Mo at 2.05 Å
O ×1 at 0.2085 0.4044 0.3872; neighbours 1 P at 1.51 Å, 1 Mo at 2.07 Å
O ×1 at 0.1352 0.4017 0.6175; neighbours 1 P at 1.57 Å, 1 Mo at 1.91 Å
O ×1 at 0.0452 0.6540 0.7259; neighbours 1 P at 1.54 Å, 1 Mo at 1.97 Å
O ×1 at 0.1765 0.0461 0.6311; neighbours 1 Mo at 1.67 Å
O ×1 at 0.2679 0.0531 0.4158; neighbours 1 P at 1.55 Å, 1 Mo at 1.97 Å
O ×1 at 0.3852 0.7429 0.0080; neighbours 1 P at 1.56 Å, 1 Mo at 1.91 Å
O ×1 at 0.3746 0.8104 0.3027; neighbours 1 P at 1.54 Å, 1 Mo at 1.92 Å
O ×1 at 0.8564 0.5984 0.3738; neighbours 1 P at 1.51 Å, 1 Mo at 2.00 Å
O ×1 at 0.6099 0.5871 0.1648; neighbours 1 Mo at 1.66 Å
O ×1 at 0.5107 0.2316 0.5102; neighbours 1 P at 1.57 Å, 1 Mo at 1.92 Å
O ×1 at 0.5664 0.9487 0.1058; neighbours 1 P at 1.56 Å, 1 Mo at 1.94 Å
O ×1 at 0.2771 0.8156 0.8247; neighbours 1 P at 1.52 Å, 1 Mo at 1.96 Å
O ×1 at 0.4902 0.7765 0.4844; neighbours 1 P at 1.51 Å, 1 Mo at 1.98 Å
O ×1 at 0.3816 0.4185 0.8490; neighbours 1 Mo at 1.65 Å
O ×1 at 0.7196 0.1670 0.1834; neighbours 1 P at 1.53 Å, 1 Mo at 1.96 Å
O ×1 at 0.6071 0.2091 0.6919; neighbours 1 P at 1.50 Å, 1 Mo at 1.97 Å
O ×1 at 0.6336 0.2484 0.9972; neighbours 1 P at 1.52 Å, 1 Mo at 2.00 Å
O ×1 at 0.7249 0.9548 0.5875; neighbours 1 P at 1.51 Å, 1 Mo at 2.03 Å
O ×1 at 0.8478 0.9619 0.3657; neighbours 1 Mo at 1.68 Å
O ×1 at 0.9599 0.3486 0.2672; neighbours 1 P at 1.53 Å, 1 Mo at 1.96 Å
O ×1 at 0.9295 0.7087 0.9781; neighbours 1 Mo at 1.67 Å
Volume 292.9 Å³ per formula unit, formation energy -4635 kJ/mol

Li4Nb5V3O16
Space group Cm (No. 8), 56 atoms in the conventional cell
Cell: a = 10.223 Å, b = 5.859 Å, c = 9.897 Å, β = 90.63 °
Li ×2 at 0.8333 0.5000 0.0948; neighbours 4 O at 1.87–1.93 Å
Li ×2 at 0.5021 0.5000 0.0138; neighbours 4 O at 1.79–2.05 Å
Li ×2 at 0.9945 0.0000 0.5111; neighbours 4 O at 1.80–2.06 Å
Li ×2 at 0.6677 0.0000 0.6073; neighbours 4 O at 1.83–1.96 Å
Nb ×2 at 0.8430 0.5000 0.5071; neighbours 6 O at 1.93–2.15 Å
Nb ×2 at 0.6763 0.5000 0.7794; neighbours 6 O at 1.97–2.11 Å, 2 V at 2.79 Å
Nb ×2 at 0.6786 0.0000 0.0050; neighbours 6 O at 1.88–2.17 Å
Nb ×4 at 0.5902 0.7813 0.2865; neighbours 6 O at 2.05–2.20 Å, 1 Nb at 2.56 Å, 1 V at 2.65 Å
V ×4 at 0.9149 0.2676 0.7866; neighbours 6 O at 2.02–2.14 Å, 1 V at 2.72 Å, 1 Nb at 2.79 Å
V ×2 at 0.8167 0.0000 0.2832; neighbours 6 O at 1.97–2.14 Å, 2 Nb at 2.65 Å
O ×4 at 0.9154 0.2498 0.4052; neighbours 2 Nb at 1.93–2.16 Å, 1 Li at 1.97 Å, 1 V at 2.14 Å
O ×2 at 0.9804 0.5000 0.6465; neighbours 1 Li at 1.96 Å, 1 Nb at 1.96 Å, 2 V at 2.06 Å
O ×2 at 0.8264 0.5000 0.9058; neighbours 1 Li at 1.87 Å, 1 Nb at 1.97 Å, 2 V at 2.02 Å
O ×2 at 0.5015 0.5000 0.6928; neighbours 1 Li at 1.80 Å, 1 Nb at 1.97 Å, 2 V at 2.03 Å
O ×2 at 0.9926 0.0000 0.1945; neighbours 1 Li at 1.79 Å, 1 V at 2.01 Å, 2 Nb at 2.13 Å
O ×4 at 0.7571 0.2789 0.6545; neighbours 1 Li at 1.93 Å, 2 Nb at 1.98–2.15 Å, 1 V at 2.07 Å
O ×2 at 0.8356 0.0000 0.9081; neighbours 1 Nb at 1.88 Å, 1 Li at 1.99 Å, 2 V at 2.14 Å
O ×2 at 0.6694 0.5000 0.4102; neighbours 3 Nb at 2.01–2.20 Å, 1 Li at 2.06 Å
O ×4 at 0.7383 0.7697 0.1493; neighbours 1 Li at 1.93 Å, 2 Nb at 2.05 Å, 1 V at 2.05 Å
O ×2 at 0.6821 0.0000 0.4234; neighbours 1 Li at 1.83 Å, 1 V at 1.97 Å, 2 Nb at 2.08 Å
O ×4 at 0.5897 0.7512 0.9016; neighbours 2 Nb at 1.99–2.11 Å, 1 Li at 2.05 Å, 1 V at 2.11 Å
O ×2 at 0.5145 0.0000 0.1415; neighbours 1 Li at 1.90 Å, 3 Nb at 2.07–2.17 Å
Volume 296.4 Å³ per formula unit, formation energy -6961 kJ/mol

HfNi2Al5
Space group I4/mmm (No. 139), 16 atoms in the conventional cell
Cell: a = 3.988 Å, c = 14.435 Å
Hf ×2 at 0.0000 0.0000 0.0000; neighbours 12 Al at 2.82–2.91 Å, 2 Ni at 3.46 Å, 4 Hf at 3.99 Å
Al ×8 at 0.0000 0.5000 0.1470; neighbours 4 Ni at 2.40–2.58 Å, 7 Al at 2.82–2.97 Å, 2 Hf at 2.91 Å
Al ×2 at 0.5000 0.5000 0.0000; neighbours 4 Hf at 2.82 Å, 8 Al at 2.91 Å
Ni ×4 at 0.0000 0.0000 0.2396; neighbours 8 Al at 2.40–2.58 Å, 4 Ni at 2.84 Å, 1 Hf at 3.46 Å
Volume 114.8 Å³ per formula unit, formation energy -439 kJ/mol

CsK2Fe3P4ClO14
Space group P-1 (No. 2), 25 atoms in the conventional cell
Cell: a = 5.291 Å, b = 7.544 Å, c = 9.579 Å, α = 79.67 °, β = 76.08 °, γ = 89.73 °
Cs ×1 at 0.0000 0.5000 0.0000; neighbours 10 O at 3.15–3.58 Å, 2 Cl at 3.77 Å
K ×2 at 0.1483 0.0905 0.6698; neighbours 8 O at 2.67–3.15 Å, 1 Cl at 3.02 Å
Fe ×1 at 0.5000 0.0000 0.0000; neighbours 4 O at 2.05–2.12 Å, 2 Cl at 2.65 Å
Fe ×2 at 0.8273 0.3910 0.4131; neighbours 5 O at 1.99–2.26 Å
P ×2 at 0.6338 0.7906 0.7003; neighbours 4 O at 1.50–1.62 Å
P ×2 at 0.5853 0.4065 0.7506; neighbours 4 O at 1.49–1.62 Å
Cl ×1 at 0.0000 0.0000 0.0000; neighbours 2 Fe at 2.65 Å, 2 K at 3.02 Å, 2 Cs at 3.77 Å
O ×2 at 0.5940 0.5954 0.8080; neighbours 2 P at 1.62 Å, 2 Cs at 3.15–3.25 Å
O ×2 at 0.9174 0.8027 0.6148; neighbours 1 P at 1.52 Å, 1 Fe at 1.99 Å, 2 K at 2.69–2.80 Å
O ×2 at 0.5752 0.9281 0.7976; neighbours 1 P at 1.50 Å, 1 Fe at 2.05 Å, 2 K at 2.98–3.15 Å
O ×2 at 0.4513 0.7906 0.6006; neighbours 1 P at 1.51 Å, 1 Fe at 2.06 Å, 2 K at 2.85–2.92 Å
O ×2 at 0.8303 0.4142 0.6247; neighbours 1 P at 1.54 Å, 2 Fe at 2.07–2.26 Å, 1 K at 2.99 Å
O ×2 at 0.3393 0.4078 0.6944; neighbours 1 P at 1.52 Å, 1 Fe at 2.00 Å, 1 K at 2.67 Å, 1 Cs at 3.23 Å
O ×2 at 0.5822 0.2681 0.8827; neighbours 1 P at 1.49 Å, 1 Fe at 2.12 Å, 2 Cs at 3.34–3.58 Å
Volume 364.8 Å³ per formula unit, formation energy -5678 kJ/mol

Mg4Si3
Space group P1 (No. 1), 14 atoms in the conventional cell
Cell: a = 6.924 Å, b = 7.076 Å, c = 7.352 Å, α = 66.62 °, β = 61.93 °, γ = 65.25 °
Mg ×1 at 0.9138 0.3472 0.1079; neighbours 5 Si at 2.61–3.03 Å, 6 Mg at 3.02–3.37 Å
Mg ×1 at 0.9148 0.8898 0.3565; neighbours 5 Si at 2.63–3.10 Å, 5 Mg at 3.02–3.44 Å
Mg ×1 at 0.0921 0.3430 0.4185; neighbours 5 Si at 2.71–2.94 Å, 5 Mg at 3.01–3.44 Å
Mg ×1 at 0.3880 0.3965 0.8285; neighbours 6 Si at 2.71–3.07 Å, 5 Mg at 3.03–3.38 Å
Mg ×1 at 0.4117 0.6146 0.1194; neighbours 5 Si at 2.67–3.01 Å, 7 Mg at 2.97–3.26 Å
Mg ×1 at 0.5885 0.6980 0.3693; neighbours 5 Si at 2.69–2.89 Å, 6 Mg at 2.97–3.43 Å
Mg ×1 at 0.7582 0.9133 0.8364; neighbours 5 Si at 2.71–3.03 Å, 5 Mg at 3.22–3.39 Å
Mg ×1 at 0.2632 0.9998 0.7972; neighbours 5 Si at 2.78–2.94 Å, 5 Mg at 2.99–3.38 Å
Si ×1 at 0.6803 0.6546 0.7030; neighbours 1 Si at 2.42 Å, 6 Mg at 2.63–2.89 Å
Si ×1 at 0.5102 0.2947 0.4557; neighbours 1 Si at 2.43 Å, 7 Mg at 2.75–3.10 Å
Si ×1 at 0.5722 0.1333 0.1895; neighbours 3 Si at 2.42 Å, 7 Mg at 2.78–3.07 Å
Si ×1 at 0.2951 0.0233 0.1718; neighbours 1 Si at 2.42 Å, 8 Mg at 2.71–2.99 Å
Si ×1 at 0.0373 0.6701 0.0598; neighbours 8 Mg at 2.61–2.87 Å
Si ×1 at 0.8243 0.2718 0.8367; neighbours 2 Si at 2.42 Å, 5 Mg at 2.63–2.79 Å
Volume 139.7 Å³ per formula unit, formation energy 16 kJ/mol